Crystal structure (computed, ±0.03 eV/atom)

LiZnCr3S6O24
Space group P1 (No. 1), 70 atoms in the conventional cell
Cell: a = 8.159 Å, b = 8.749 Å, c = 14.102 Å, α = 74.49 °, β = 89.87 °, γ = 62.22 °
Li: neighbours 4 O at 1.91–2.00 Å
Zn: neighbours 6 O at 1.97–2.21 Å
Cr: neighbours 6 O at 1.92–2.02 Å
S: neighbours 4 O at 1.44–1.50 Å
O: neighbours 1 S at 1.44–1.50 Å, 0 to 1 Cr at 1.92–2.02 Å, 0 to 1 Zn at 1.97–2.21 Å, 0 to 1 Li at 1.91–2.00 Å
Volume 424.7 Å³ per formula unit, formation energy -1.803 eV/atom

* * *

Crystal structures (±3 kJ/mol per atom)

LiZnCr3S6O24
Space group P1 (No. 1), 35 atoms in the conventional cell
Cell: a = 8.127 Å, b = 8.158 Å, c = 8.736 Å, α = 90.40 °, β = 117.58 °, γ = 119.62 °
Li ×1 at 0.5934 0.4161 0.3604; neighbours 4 O at 1.94–1.99 Å
Zn ×1 at 0.2886 0.1432 0.4542; neighbours 6 O at 2.01–2.16 Å
Cr ×1 at 0.7078 0.3479 0.0628; neighbours 6 O at 1.93–2.00 Å
Cr ×1 at 0.2881 0.6458 0.9310; neighbours 6 O at 1.94–1.96 Å
Cr ×1 at 0.6986 0.8508 0.5505; neighbours 6 O at 1.95–2.00 Å
S ×1 at 0.2126 0.4725 0.2537; neighbours 4 O at 1.46–1.48 Å
S ×1 at 0.2101 0.2516 0.7526; neighbours 4 O at 1.45–1.48 Å
S ×1 at 0.4993 0.9562 0.7523; neighbours 4 O at 1.45–1.47 Å
S ×1 at 0.5042 0.0364 0.2501; neighbours 4 O at 1.44–1.50 Å
S ×1 at 0.7808 0.7410 0.2472; neighbours 4 O at 1.44–1.51 Å
S ×1 at 0.7915 0.5443 0.7468; neighbours 4 O at 1.46 Å
O ×1 at 0.6324 0.1062 0.9291; neighbours 1 S at 1.47 Å, 1 Cr at 1.93 Å
O ×1 at 0.7918 0.4949 0.9068; neighbours 1 S at 1.46 Å, 1 Cr at 1.96 Å
O ×1 at 0.2886 0.3391 0.2886; neighbours 1 S at 1.47 Å, 1 Li at 1.99 Å, 1 Zn at 2.16 Å
O ×1 at 0.3727 0.6585 0.4059; neighbours 1 S at 1.48 Å, 1 Cr at 1.96 Å
O ×1 at 0.2680 0.2973 0.6171; neighbours 1 S at 1.45 Å, 1 Zn at 2.01 Å
O ×1 at 0.6604 0.9872 0.7025; neighbours 1 S at 1.47 Å, 1 Cr at 1.95 Å
O ×1 at 0.4030 0.2870 0.9262; neighbours 1 S at 1.48 Å, 1 Cr at 1.96 Å
O ×1 at 0.9948 0.3793 0.2350; neighbours 1 S at 1.46 Å, 1 Cr at 1.98 Å
O ×1 at 0.0265 0.0432 0.6964; neighbours 1 S at 1.47 Å, 1 Cr at 1.97 Å
O ×1 at 0.3963 0.7580 0.7737; neighbours 1 S at 1.47 Å, 1 Cr at 1.96 Å
O ×1 at 0.1405 0.3779 0.7832; neighbours 1 S at 1.47 Å, 1 Cr at 1.95 Å
O ×1 at 0.3242 0.9745 0.6170; neighbours 1 S at 1.45 Å, 1 Zn at 2.01 Å
O ×1 at 0.6787 0.0165 0.3910; neighbours 1 S at 1.47 Å, 1 Cr at 1.96 Å
O ×1 at 0.8472 0.6074 0.2302; neighbours 1 S at 1.47 Å, 1 Cr at 1.99 Å
O ×1 at 0.6233 0.2418 0.2391; neighbours 1 S at 1.50 Å, 1 Li at 1.94 Å, 1 Cr at 2.00 Å
O ×1 at 0.9537 0.9456 0.2953; neighbours 1 S at 1.44 Å, 1 Zn at 2.02 Å
O ×1 at 0.0154 0.6368 0.7765; neighbours 1 S at 1.47 Å, 1 Cr at 1.95 Å
O ×1 at 0.5777 0.6832 0.0760; neighbours 1 S at 1.46 Å, 1 Cr at 1.94 Å
O ×1 at 0.3442 0.0129 0.2938; neighbours 1 S at 1.44 Å, 1 Zn at 2.08 Å
O ×1 at 0.7272 0.7012 0.3919; neighbours 1 S at 1.51 Å, 1 Li at 1.97 Å, 1 Cr at 2.00 Å
O ×1 at 0.6367 0.3663 0.5881; neighbours 1 S at 1.47 Å, 1 Li at 1.94 Å, 1 Zn at 2.12 Å
O ×1 at 0.7268 0.6857 0.7127; neighbours 1 S at 1.47 Å, 1 Cr at 1.98 Å
O ×1 at 0.1888 0.5144 0.0851; neighbours 1 S at 1.46 Å, 1 Cr at 1.95 Å
O ×1 at 0.3924 0.9003 0.0736; neighbours 1 S at 1.46 Å, 1 Cr at 1.96 Å
Volume 424.9 Å³ per formula unit, formation energy -6080 kJ/mol

Li2ZnCr3S6O24
Space group P1 (No. 1), 36 atoms in the conventional cell
Cell: a = 8.212 Å, b = 8.234 Å, c = 8.806 Å, α = 62.61 °, β = 89.32 °, γ = 60.18 °
Li ×1 at 0.8171 0.6086 0.6340; neighbours 4 O at 1.93–1.96 Å
Li ×1 at 0.2315 0.9475 0.6255; neighbours 4 O at 1.87–1.99 Å
Zn ×1 at 0.8305 0.3158 0.5259; neighbours 6 O at 1.98–2.25 Å
Cr ×1 at 0.6393 0.7142 0.9389; neighbours 6 O at 2.01–2.26 Å
Cr ×1 at 0.3588 0.2841 0.0678; neighbours 6 O at 1.96–2.00 Å
Cr ×1 at 0.1531 0.6943 0.4521; neighbours 6 O at 1.94–2.01 Å
S ×1 at 0.9662 0.7826 0.7521; neighbours 4 O at 1.45–1.51 Å
S ×1 at 0.4535 0.5001 0.2421; neighbours 4 O at 1.46–1.48 Å
S ×1 at 0.7497 0.8005 0.2553; neighbours 4 O at 1.44–1.48 Å
S ×1 at 0.2393 0.2245 0.7422; neighbours 4 O at 1.46–1.48 Å
S ×1 at 0.5348 0.4975 0.7467; neighbours 4 O at 1.44–1.50 Å
S ×1 at 0.0552 0.1942 0.2537; neighbours 4 O at 1.44–1.49 Å
O ×1 at 0.9986 0.9580 0.6992; neighbours 1 S at 1.46 Å, 1 Li at 1.99 Å, 1 Zn at 2.19 Å
O ×1 at 0.9735 0.7343 0.6057; neighbours 1 S at 1.51 Å, 1 Li at 1.96 Å, 1 Cr at 2.00 Å
O ×1 at 0.6492 0.3307 0.3666; neighbours 1 S at 1.46 Å, 1 Zn at 1.98 Å
O ×1 at 0.9549 0.7326 0.2933; neighbours 1 S at 1.47 Å, 1 Cr at 1.96 Å
O ×1 at 0.5110 0.3812 0.9196; neighbours 1 S at 1.45 Å, 1 Cr at 1.97 Å
O ×1 at 0.7717 0.8486 0.7744; neighbours 1 S at 1.45 Å, 1 Cr at 2.05 Å
O ×1 at 0.3322 0.6449 0.3069; neighbours 1 S at 1.47 Å, 1 Cr at 1.95 Å
O ×1 at 0.6204 0.0213 0.2272; neighbours 1 S at 1.47 Å, 1 Cr at 1.98 Å
O ×1 at 0.7040 0.7985 0.0992; neighbours 1 S at 1.44 Å, 1 Cr at 2.01 Å
O ×1 at 0.9048 0.3856 0.0933; neighbours 1 S at 1.44 Å, 1 Cr at 2.18 Å
O ×1 at 0.3615 0.3921 0.2250; neighbours 1 S at 1.48 Å, 1 Cr at 1.96 Å
O ×1 at 0.7236 0.6475 0.4119; neighbours 1 S at 1.48 Å, 1 Li at 1.93 Å, 1 Zn at 2.09 Å
O ×1 at 0.2764 0.3790 0.6005; neighbours 1 S at 1.48 Å, 1 Cr at 1.94 Å
O ×1 at 0.6222 0.6122 0.7586; neighbours 1 S at 1.48 Å, 1 Li at 1.93 Å, 1 Cr at 2.14 Å
O ×1 at 0.1162 0.5836 0.9144; neighbours 1 S at 1.46 Å, 1 Cr at 2.00 Å
O ×1 at 0.3111 0.1851 0.9150; neighbours 1 S at 1.47 Å, 1 Cr at 1.99 Å
O ×1 at 0.3483 0.0178 0.7458; neighbours 1 S at 1.46 Å, 1 Li at 1.87 Å, 1 Cr at 2.26 Å
O ×1 at 0.6532 0.3489 0.6889; neighbours 1 S at 1.44 Å, 1 Zn at 2.04 Å
O ×1 at 0.2524 0.1289 0.2298; neighbours 1 S at 1.48 Å, 1 Cr at 1.96 Å
O ×1 at 0.4613 0.6379 0.0669; neighbours 1 S at 1.46 Å, 1 Cr at 2.01 Å
O ×1 at 0.0295 0.3100 0.7051; neighbours 1 S at 1.47 Å, 1 Li at 1.96 Å, 1 Zn at 2.25 Å
O ×1 at 0.3374 0.6790 0.6136; neighbours 1 S at 1.50 Å, 1 Li at 1.99 Å, 1 Cr at 2.01 Å
O ×1 at 0.0484 0.2298 0.4054; neighbours 1 S at 1.49 Å, 1 Li at 1.97 Å, 1 Zn at 2.05 Å
O ×1 at 0.0334 0.0104 0.3048; neighbours 1 S at 1.47 Å, 1 Cr at 1.95 Å
Volume 440.1 Å³ per formula unit, formation energy -6330 kJ/mol

Li8Cr3SbO12
Space group P1 (No. 1), 24 atoms in the conventional cell
Cell: a = 4.932 Å, b = 4.942 Å, c = 8.394 Å, α = 90.48 °, β = 90.74 °, γ = 90.78 °
Li ×1 at 0.4990 0.0064 0.9253; neighbours 6 O at 1.98–2.18 Å, 2 Sb at 2.47 Å
Li ×1 at 0.4946 0.5108 0.7555; neighbours 6 O at 2.07–2.22 Å
Li ×1 at 0.5016 0.5036 0.0655; neighbours 6 O at 2.01–2.16 Å
Li ×1 at 0.9888 0.4953 0.7236; neighbours 6 O at 2.10–2.20 Å
Li ×1 at 0.0113 0.4951 0.4231; neighbours 6 O at 2.02–2.14 Å
Li ×1 at 0.5030 0.0045 0.2322; neighbours 6 O at 2.05–2.16 Å
Li ×1 at 0.0026 0.0058 0.2597; neighbours 6 O at 2.09–2.15 Å
Li ×1 at 0.9878 0.9831 0.5565; neighbours 6 O at 2.00–2.21 Å
Cr ×1 at 0.5156 0.5052 0.3956; neighbours 6 O at 1.83–2.04 Å
Cr ×1 at 0.4895 0.0112 0.5726; neighbours 6 O at 1.81–2.04 Å
Cr ×1 at 0.0034 0.4993 0.0924; neighbours 6 O at 1.97–2.02 Å
Sb ×1 at 0.9993 0.9960 0.9014; neighbours 6 O at 1.96–1.99 Å, 2 Li at 2.47 Å
O ×1 at 0.7476 0.1429 0.7396; neighbours 1 Sb at 1.98 Å, 1 Cr at 1.98 Å, 4 Li at 2.10–2.22 Å
O ×1 at 0.7784 0.1684 0.0708; neighbours 1 Cr at 1.97 Å, 4 Li at 1.98–2.16 Å, 1 Sb at 1.99 Å
O ×1 at 0.7235 0.1776 0.4167; neighbours 2 Cr at 1.94 Å, 4 Li at 2.00–2.10 Å
O ×1 at 0.2920 0.3164 0.5664; neighbours 2 Cr at 1.81–2.04 Å, 4 Li at 2.04–2.21 Å
O ×1 at 0.2220 0.3287 0.9176; neighbours 1 Sb at 1.97 Å, 1 Cr at 2.02 Å, 4 Li at 2.02–2.16 Å
O ×1 at 0.2586 0.3558 0.2518; neighbours 2 Cr at 1.88–1.97 Å, 4 Li at 2.02–2.13 Å
O ×1 at 0.7490 0.6474 0.2490; neighbours 2 Cr at 1.83–1.97 Å, 4 Li at 2.07–2.16 Å
O ×1 at 0.7757 0.6659 0.9178; neighbours 1 Sb at 1.96 Å, 4 Li at 2.01–2.18 Å, 1 Cr at 2.02 Å
O ×1 at 0.7068 0.6756 0.5680; neighbours 2 Cr at 1.90–1.99 Å, 4 Li at 2.05–2.14 Å
O ×1 at 0.2836 0.8280 0.4186; neighbours 2 Cr at 1.86–1.99 Å, 4 Li at 2.03–2.12 Å
O ×1 at 0.2268 0.8309 0.0717; neighbours 1 Cr at 1.97 Å, 1 Sb at 1.99 Å, 4 Li at 2.02–2.13 Å
O ×1 at 0.2395 0.8462 0.7389; neighbours 1 Sb at 1.96 Å, 1 Cr at 2.04 Å, 4 Li at 2.08–2.15 Å
Volume 204.5 Å³ per formula unit, formation energy -4973 kJ/mol

Li6Cr3Sb3O16
Space group P1 (No. 1), 28 atoms in the conventional cell
Cell: a = 5.924 Å, b = 5.932 Å, c = 9.845 Å, α = 89.00 °, β = 88.83 °, γ = 60.70 °
Li ×1 at 0.6697 0.6618 0.5200; neighbours 4 O at 2.02–2.41 Å
Li ×1 at 0.6699 0.6704 0.8931; neighbours 4 O at 1.95–2.09 Å
Li ×1 at 0.0106 0.0125 0.0013; neighbours 4 O at 1.78–1.93 Å
Li ×1 at 0.0193 0.0184 0.4934; neighbours 4 O at 1.77–2.03 Å
Li ×1 at 0.3338 0.3441 0.0110; neighbours 6 O at 2.08–2.48 Å
Li ×1 at 0.3182 0.3267 0.3818; neighbours 4 O at 1.95–2.18 Å
Cr ×1 at 0.8569 0.3208 0.2072; neighbours 6 O at 1.75–2.11 Å
Cr ×1 at 0.3466 0.7992 0.2213; neighbours 6 O at 1.73–2.17 Å
Cr ×1 at 0.1683 0.1685 0.7165; neighbours 6 O at 1.97–2.02 Å
Sb ×1 at 0.8235 0.8329 0.2147; neighbours 6 O at 1.96–2.01 Å
Sb ×1 at 0.6635 0.1681 0.7154; neighbours 6 O at 1.92–2.04 Å
Sb ×1 at 0.1683 0.6640 0.7150; neighbours 6 O at 1.92–2.04 Å
O ×1 at 0.8454 0.3082 0.6084; neighbours 2 Li at 1.89–2.02 Å, 1 Sb at 1.94 Å, 1 Cr at 1.99 Å
O ×1 at 0.4984 0.5115 0.3112; neighbours 2 Cr at 1.73–2.11 Å, 1 Li at 1.98 Å
O ×1 at 0.6710 0.6590 0.1051; neighbours 1 Sb at 2.01 Å, 2 Cr at 2.01 Å, 1 Li at 2.09 Å
O ×1 at 0.0009 0.9910 0.3157; neighbours 1 Li at 1.77 Å, 1 Sb at 2.00 Å, 2 Cr at 2.01 Å
O ×1 at 0.9975 0.9986 0.8210; neighbours 1 Li at 1.78 Å, 1 Cr at 2.00 Å, 2 Sb at 2.03 Å
O ×1 at 0.3098 0.8447 0.6083; neighbours 2 Li at 1.90–2.04 Å, 1 Sb at 1.94 Å, 1 Cr at 2.00 Å
O ×1 at 0.9545 0.5101 0.3245; neighbours 1 Cr at 1.91 Å, 2 Li at 1.97–2.41 Å, 1 Sb at 1.99 Å
O ×1 at 0.4950 0.9716 0.3170; neighbours 1 Cr at 1.91 Å, 1 Li at 1.95 Å, 1 Sb at 1.96 Å
O ×1 at 0.1468 0.1659 0.1142; neighbours 2 Cr at 1.75–2.17 Å, 2 Li at 1.87–2.11 Å
O ×1 at 0.8490 0.8488 0.6034; neighbours 2 Sb at 2.00 Å, 2 Li at 2.03–2.06 Å
O ×1 at 0.4882 0.0262 0.8233; neighbours 1 Sb at 1.92 Å, 2 Li at 1.96–2.48 Å, 1 Cr at 1.97 Å
O ×1 at 0.0249 0.4897 0.8225; neighbours 1 Sb at 1.92 Å, 2 Li at 1.95–2.46 Å, 1 Cr at 1.97 Å
O ×1 at 0.3360 0.3352 0.6026; neighbours 1 Cr at 2.02 Å, 2 Sb at 2.04 Å, 1 Li at 2.18 Å
O ×1 at 0.6954 0.1611 0.1095; neighbours 1 Cr at 1.92 Å, 2 Li at 1.93–2.12 Å, 1 Sb at 1.99 Å
O ×1 at 0.4875 0.4885 0.8251; neighbours 2 Sb at 1.99 Å, 2 Li at 1.99–2.36 Å
O ×1 at 0.1509 0.7022 0.1054; neighbours 2 Li at 1.90–2.08 Å, 1 Cr at 1.93 Å, 1 Sb at 2.00 Å
Volume 301.6 Å³ per formula unit, formation energy -5433 kJ/mol

Li4Cr5SbO12
Space group C2/m (No. 12), 44 atoms in the conventional cell
Cell: a = 5.123 Å, b = 8.877 Å, c = 10.249 Å, β = 98.29 °
Li ×8 at 0.2746 0.8312 0.2905; neighbours 4 O at 1.93–2.01 Å
Cr ×4 at 0.0000 0.8374 0.5000; neighbours 6 O at 1.98–2.03 Å
Cr ×4 at 0.5000 0.8350 0.0000; neighbours 6 O at 1.97–2.00 Å
Cr ×2 at 0.0000 0.5000 0.5000; neighbours 6 O at 1.96–2.03 Å
Sb ×2 at 0.0000 0.0000 0.0000; neighbours 6 O at 1.96–1.99 Å
O ×4 at 0.6475 0.5000 0.3951; neighbours 3 Cr at 1.96–2.01 Å, 2 Li at 2.01 Å
O ×4 at 0.3030 0.0000 0.9027; neighbours 1 Sb at 1.96 Å, 2 Cr at 1.97 Å
O ×8 at 0.3054 0.6663 0.8992; neighbours 1 Li at 1.93 Å, 1 Sb at 1.99 Å, 2 Cr at 2.00 Å
O ×8 at 0.3687 0.8277 0.6031; neighbours 3 Cr at 1.98–2.03 Å, 2 Li at 1.99 Å
Volume 230.6 Å³ per formula unit, formation energy -4718 kJ/mol

Li2Cr3SbO8
Space group R-3m (No. 166), 42 atoms in the conventional cell
Cell: a = 5.860 Å, c = 14.721 Å
Li ×6 at 0.0000 0.0000 0.8693; neighbours 4 O at 1.98 Å
Cr ×9 at 0.8333 0.6667 0.6667; neighbours 6 O at 1.97–2.01 Å
Sb ×3 at 0.6667 0.3333 0.8333; neighbours 6 O at 1.99 Å
O ×6 at 0.0000 0.0000 0.7349; neighbours 3 Cr at 1.97 Å, 1 Li at 1.98 Å
O ×18 at 0.3644 0.1822 0.9190; neighbours 1 Sb at 1.99 Å, 1 Li at 1.99 Å, 2 Cr at 2.01 Å
Volume 145.9 Å³ per formula unit, formation energy -3028 kJ/mol
Same arrangement of atoms: Mg2La3WS8, Mg2Y3WS8, Mg2Y3TiS8, Mg2Fe3TiS8

Li2Cr3SbO8
Space group P6_3mc (No. 186), 28 atoms in the conventional cell
Cell: a = 5.822 Å, c = 9.468 Å
Li ×2 at 0.3333 0.6667 0.4031; neighbours 4 O at 1.92–1.95 Å
Li ×2 at 0.0000 0.0000 0.4910; neighbours 4 O at 1.75–1.94 Å
Cr ×6 at 0.6589 0.8294 0.7139; neighbours 6 O at 1.93–2.03 Å
Sb ×2 at 0.3333 0.6667 0.9882; neighbours 6 O at 1.97–2.03 Å
O ×2 at 0.3333 0.6667 0.6060; neighbours 1 Li at 1.92 Å, 3 Cr at 1.93 Å
O ×2 at 0.0000 0.0000 0.8064; neighbours 1 Li at 1.75 Å, 3 Cr at 1.93 Å
O ×6 at 0.1657 0.8343 0.0957; neighbours 1 Li at 1.94 Å, 1 Sb at 1.97 Å, 2 Cr at 2.03 Å
O ×6 at 0.0364 0.5182 0.8435; neighbours 1 Li at 1.95 Å, 2 Cr at 2.00 Å, 1 Sb at 2.03 Å
Volume 139.0 Å³ per formula unit, formation energy -3046 kJ/mol
Same arrangement of atoms: Li2MnCr3O8, Li2Cr3NbO8, Li2Fe3TeO8, Li2Co3VO8

Li2Cr3SbO8
Space group P4_332 (No. 212), 56 atoms in the conventional cell
Cell: a = 8.355 Å
Li ×8 at 0.9981 0.9981 0.9981; neighbours 4 O at 1.94–2.00 Å
Cr ×12 at 0.1187 0.1313 0.6250; neighbours 6 O at 1.95–2.03 Å
Sb ×4 at 0.1250 0.8750 0.3750; neighbours 6 O at 1.99 Å
O ×24 at 0.1117 0.1121 0.3862; neighbours 1 Sb at 1.99 Å, 1 Li at 2.00 Å, 2 Cr at 2.00–2.03 Å
O ×8 at 0.1142 0.6142 0.8858; neighbours 1 Li at 1.94 Å, 3 Cr at 1.95 Å
Volume 145.8 Å³ per formula unit, formation energy -3037 kJ/mol
Same arrangement of atoms: Li2Co3SbO8, Li2CoMn3O8, Li2MgMn3O8, Li2Co3MnO8